Crystal structures (calculated, ±5 kJ/mol per atom)

Y2Co14B
Space group P4_2/mnm (No. 136), 68 atoms in the conventional cell
Cell: a = 8.549 Å, c = 11.605 Å
Y ×4 at 0.2242 0.7758 0.5000; neighbours 16 Co at 2.90–3.17 Å, 2 B at 3.09 Å, 2 Y at 3.77 Å
Y ×4 at 0.6452 0.6452 0.5000; neighbours 1 B at 2.81 Å, 16 Co at 2.93–3.28 Å, 3 Y at 3.51–3.77 Å
Co ×4 at 0.0000 0.5000 0.5000; neighbours 8 Co at 2.40–2.48 Å, 4 Y at 3.04–3.28 Å
Co ×4 at 0.5000 0.5000 0.1179; neighbours 2 B at 2.02 Å, 9 Co at 2.42–2.74 Å, 2 Y at 3.04 Å
Co ×8 at 0.1821 0.8179 0.2539; neighbours 12 Co at 2.56–2.70 Å, 2 Y at 2.90–2.98 Å
Co ×8 at 0.4012 0.5988 0.2988; neighbours 9 Co at 2.30–2.70 Å, 3 Y at 3.16 Å
Co ×16 at 0.1409 0.5370 0.3229; neighbours 10 Co at 2.30–2.57 Å, 2 Y at 2.98–3.16 Å
Co ×16 at 0.9317 0.7237 0.3741; neighbours 1 B at 2.02 Å, 10 Co at 2.39–2.92 Å, 2 Y at 2.93 Å
B ×4 at 0.8774 0.8774 0.5000; neighbours 6 Co at 2.02 Å, 3 Y at 2.81–3.09 Å
Volume 212.1 Å³ per formula unit, formation energy -263 kJ/mol
Same arrangement of atoms: Sm2Co14B, Dy2Fe14B, Nd2Fe14B, La2Fe14B

KCeS2O8
Space group P-1 (No. 2), 24 atoms in the conventional cell
Cell: a = 5.419 Å, b = 6.938 Å, c = 8.338 Å, α = 86.55 °, β = 88.44 °, γ = 88.43 °
K ×2 at 0.2448 0.8466 0.1825; neighbours 12 O at 2.66–3.47 Å
Ce ×2 at 0.6808 0.3190 0.3009; neighbours 9 O at 2.45–2.78 Å
S ×2 at 0.2236 0.1935 0.5457; neighbours 4 O at 1.46–1.49 Å
S ×2 at 0.2397 0.3251 0.0675; neighbours 4 O at 1.46–1.48 Å
O ×2 at 0.0151 0.2140 0.1035; neighbours 1 S at 1.47 Å, 1 Ce at 2.54 Å, 2 K at 2.85 Å
O ×2 at 0.2146 0.0485 0.6803; neighbours 1 S at 1.46 Å, 1 Ce at 2.59 Å, 2 K at 2.81–3.29 Å
O ×2 at 0.4601 0.1934 0.0737; neighbours 1 S at 1.48 Å, 1 Ce at 2.48 Å, 2 K at 2.66–2.79 Å
O ×2 at 0.7749 0.5779 0.0926; neighbours 1 S at 1.46 Å, 1 Ce at 2.48 Å, 2 K at 3.32–3.47 Å
O ×2 at 0.2733 0.4616 0.1942; neighbours 1 S at 1.48 Å, 1 Ce at 2.55 Å, 1 K at 2.67 Å
O ×2 at 0.3922 0.3515 0.5795; neighbours 1 S at 1.49 Å, 2 Ce at 2.56–2.78 Å, 1 K at 3.07 Å
O ×2 at 0.3253 0.1109 0.3993; neighbours 1 S at 1.47 Å, 1 Ce at 2.53 Å, 1 K at 2.70 Å
O ×2 at 0.0267 0.7235 0.4805; neighbours 1 S at 1.48 Å, 1 Ce at 2.45 Å, 1 K at 2.82 Å
Volume 156.3 Å³ per formula unit, formation energy -2760 kJ/mol


Crystal structures (±6 kJ/mol per atom)

MgCr2Fe3VP6O24
Space group P1 (No. 1), 37 atoms in the conventional cell
Cell: a = 8.407 Å, b = 8.492 Å, c = 8.546 Å, α = 119.18 °, β = 90.78 °, γ = 119.16 °
Mg ×1; neighbours 6 O at 2.01–2.25 Å
V ×1; neighbours 6 O at 1.92–2.06 Å, 1 Fe at 2.46 Å
Cr ×1; neighbours 6 O at 2.10–2.40 Å
Cr ×1; neighbours 6 O at 2.00–2.09 Å
Fe ×1; neighbours 6 O at 1.89–2.26 Å
Fe ×1; neighbours 6 O at 1.89–2.10 Å
Fe ×1; neighbours 6 O at 2.02–2.07 Å, 1 V at 2.46 Å
P ×1; neighbours 4 O at 1.53–1.55 Å
P ×1; neighbours 4 O at 1.53–1.55 Å
P ×1; neighbours 4 O at 1.51–1.55 Å
P ×1; neighbours 4 O at 1.50–1.55 Å
P ×1; neighbours 4 O at 1.50–1.57 Å
P ×1; neighbours 4 O at 1.50–1.56 Å
O ×1; neighbours 1 P at 1.53 Å, 1 Fe at 2.02 Å, 1 Mg at 2.25 Å
O ×1; neighbours 1 P at 1.53 Å, 1 Fe at 2.03 Å, 1 Mg at 2.08 Å
O ×1; neighbours 1 P at 1.53 Å, 1 Fe at 2.06 Å, 1 Mg at 2.06 Å
O ×1; neighbours 1 P at 1.53 Å, 1 Fe at 2.09 Å, 1 Cr at 2.11 Å
O ×1; neighbours 1 P at 1.55 Å, 1 Fe at 2.04 Å, 1 V at 2.06 Å
O ×1; neighbours 1 P at 1.53 Å, 1 Cr at 2.00 Å, 1 Fe at 2.26 Å
O ×1; neighbours 1 P at 1.53 Å, 1 Fe at 2.10 Å, 1 Cr at 2.10 Å
O ×1; neighbours 1 P at 1.55 Å, 1 Cr at 2.05 Å, 1 Fe at 2.10 Å
O ×1; neighbours 1 P at 1.50 Å, 1 Fe at 1.89 Å
O ×1; neighbours 1 P at 1.55 Å, 1 Cr at 2.02 Å, 1 Fe at 2.11 Å
O ×1; neighbours 1 P at 1.54 Å, 1 V at 1.92 Å, 1 Cr at 2.40 Å
O ×1; neighbours 1 P at 1.50 Å, 1 Fe at 1.90 Å
O ×1; neighbours 1 P at 1.55 Å, 1 V at 2.06 Å, 1 Fe at 2.06 Å
O ×1; neighbours 1 P at 1.51 Å, 1 Fe at 2.03 Å, 1 Cr at 2.26 Å
O ×1; neighbours 1 P at 1.55 Å, 1 Mg at 2.01 Å, 1 Cr at 2.03 Å
O ×1; neighbours 1 P at 1.54 Å, 1 V at 2.04 Å, 1 Fe at 2.07 Å
O ×1; neighbours 1 P at 1.55 Å, 1 Mg at 2.01 Å, 1 Cr at 2.09 Å
O ×1; neighbours 1 P at 1.57 Å, 1 V at 1.99 Å, 1 Cr at 2.13 Å
O ×1; neighbours 1 P at 1.55 Å, 1 Mg at 2.04 Å, 1 Cr at 2.06 Å
O ×1; neighbours 1 P at 1.50 Å, 1 Fe at 1.90 Å
O ×1; neighbours 1 P at 1.56 Å, 1 V at 1.98 Å, 1 Cr at 2.13 Å
O ×1; neighbours 1 P at 1.52 Å, 1 Fe at 1.90 Å
O ×1; neighbours 1 P at 1.52 Å, 1 Fe at 1.89 Å
O ×1; neighbours 1 P at 1.52 Å, 1 Fe at 1.92 Å
Volume 439.2 Å³ per formula unit, formation energy -8319 kJ/mol

HNS9
Space group Pnma (No. 62), 44 atoms in the conventional cell
Cell: a = 13.188 Å, b = 14.225 Å, c = 5.160 Å
H ×4; neighbours 1 N at 1.02 Å
S ×4; neighbours 2 S at 2.08 Å
S ×8; neighbours 2 S at 2.05–2.08 Å
S ×8; neighbours 2 S at 2.05–2.08 Å
S ×8; neighbours 2 S at 2.05–2.08 Å
S ×8; neighbours 1 N at 1.66 Å, 1 S at 2.05 Å
N ×4; neighbours 1 H at 1.02 Å, 2 S at 1.66 Å
Volume 242.0 Å³ per formula unit, formation energy 78 kJ/mol

LiRuN2
Space group Pbca (No. 61), 64 atoms in the conventional cell
Cell: a = 5.037 Å, b = 10.480 Å, c = 14.385 Å
Li ×8; neighbours 4 N at 2.00–2.15 Å
Li ×8; neighbours 4 N at 2.09–2.26 Å
Ru ×8; neighbours 4 N at 1.84–1.92 Å
Ru ×8; neighbours 4 N at 1.84–1.88 Å
N ×8; neighbours 2 Ru at 1.88 Å, 2 Li at 2.10–2.15 Å
N ×8; neighbours 2 Ru at 1.84–1.92 Å, 2 Li at 2.00–2.20 Å
N ×8; neighbours 2 Ru at 1.85–1.88 Å, 2 Li at 2.09–2.26 Å
N ×8; neighbours 2 Ru at 1.84–1.92 Å, 2 Li at 2.05–2.17 Å
Volume 47.5 Å³ per formula unit, formation energy 103 kJ/mol

PdLu2O4
Space group Cmce (No. 64), 28 atoms in the conventional cell
Cell: a = 11.550 Å, b = 5.487 Å, c = 5.484 Å
Lu ×8; neighbours 8 O at 2.17–3.13 Å
Pd ×4; neighbours 4 O at 2.03 Å
O ×8; neighbours 4 Lu at 2.17–2.23 Å
O ×8; neighbours 2 Pd at 2.03 Å, 4 Lu at 2.29–3.13 Å
Volume 86.9 Å³ per formula unit, formation energy -2007 kJ/mol

LiCuH4O4
Space group Pccn (No. 56), 40 atoms in the conventional cell
Cell: a = 6.504 Å, b = 7.265 Å, c = 6.340 Å
Li ×4; neighbours 6 O at 2.02–2.16 Å
Cu ×4; neighbours 4 O at 1.81–1.83 Å
H ×8; neighbours 1 O at 0.97 Å
H ×8; neighbours 1 O at 0.97 Å
O ×8; neighbours 1 H at 0.97 Å, 1 Cu at 1.83 Å, 1 Li at 2.02 Å
O ×8; neighbours 1 H at 0.97 Å, 1 Cu at 1.81 Å, 2 Li at 2.09–2.16 Å
Volume 74.9 Å³ per formula unit, formation energy -1107 kJ/mol

CuPr3SiSe7
Space group P6_3 (No. 173), 24 atoms in the conventional cell
Cell: a = 10.526 Å, c = 5.980 Å
Pr ×6; neighbours 8 Se at 2.93–3.20 Å
Cu ×2; neighbours 3 Se at 2.37 Å
Si ×2; neighbours 4 Se at 2.24–2.28 Å
Se ×6; neighbours 1 Cu at 2.37 Å, 4 Pr at 2.93–3.20 Å
Se ×6; neighbours 1 Si at 2.28 Å, 3 Pr at 2.98–3.15 Å
Se ×2; neighbours 1 Si at 2.24 Å, 3 Pr at 3.15 Å
Volume 286.9 Å³ per formula unit, formation energy -1883 kJ/mol

Mg6CrNi
Space group Amm2 (No. 38), 16 atoms in the conventional cell
Cell: a = 4.800 Å, b = 6.077 Å, c = 10.456 Å
Mg ×4; neighbours 8 Mg at 2.98–3.05 Å, 2 Ni at 3.01–3.04 Å, 2 Cr at 3.02 Å
Mg ×4; neighbours 8 Mg at 2.88–3.17 Å, 2 Ni at 2.94 Å, 2 Cr at 2.98 Å
Mg ×2; neighbours 10 Mg at 2.88–3.17 Å, 2 Ni at 2.90 Å
Mg ×2; neighbours 2 Cr at 2.93 Å, 10 Mg at 2.95–3.10 Å
Cr ×2; neighbours 10 Mg at 2.93–3.03 Å, 2 Ni at 3.04 Å
Ni ×2; neighbours 10 Mg at 2.90–3.04 Å, 2 Cr at 3.04 Å
Volume 152.5 Å³ per formula unit, formation energy 126 kJ/mol

ThNi2P2
Space group Pnma (No. 62), 20 atoms in the conventional cell
Cell: a = 8.262 Å, b = 3.908 Å, c = 9.747 Å
Th ×4; neighbours 9 P at 2.91–3.76 Å, 9 Ni at 3.04–3.33 Å, 4 Th at 3.91–4.42 Å
Ni ×4; neighbours 4 P at 2.25–2.29 Å, 2 Ni at 2.56 Å, 4 Th at 3.04–3.25 Å
Ni ×4; neighbours 4 P at 2.20–2.30 Å, 5 Th at 3.11–3.33 Å
P ×4; neighbours 4 Ni at 2.23–2.30 Å, 4 Th at 2.91–3.40 Å
P ×4; neighbours 4 Ni at 2.20–2.29 Å, 5 Th at 3.08–3.76 Å
Volume 78.7 Å³ per formula unit, formation energy -536 kJ/mol